## Crystal structures (calculated, machine-learned potential, ±0.05 eV per atom)

### NaBa3Os2O9
Space group P6_3/mmc (No. 194), 30 atoms in the conventional cell
Cell: a = 5.857 Å, c = 14.274 Å
Ba ×4 at 0.3333 0.6667 0.5885
Ba ×2 at 0.0000 0.0000 0.7500
Na ×2 at 0.0000 0.0000 0.5000
Os ×4 at 0.6667 0.3333 0.6612
O ×12 at 0.3579 0.1790 0.5906
O ×6 at 0.5087 0.4913 0.7500
Volume 212.0 Å³ per formula unit, formation energy -31.94 eV per formula unit

### In5Ge2N6
Space group P1 (No. 1), 26 atoms in the conventional cell
Cell: a = 6.125 Å, b = 6.151 Å, c = 12.838 Å, α = 90.78 °, β = 97.60 °, γ = 119.33 °
In ×1 at 0.8450 0.3534 0.2847
In ×1 at 0.1428 0.6300 0.7151
In ×1 at 0.9123 0.5642 0.0813
In ×1 at 0.1589 0.7478 0.4820
In ×1 at 0.1258 0.4494 0.9255
In ×1 at 0.8320 0.2147 0.5118
In ×1 at 0.7049 0.7999 0.3037
In ×1 at 0.2882 0.1328 0.1602
In ×1 at 0.3115 0.1902 0.6688
In ×1 at 0.7296 0.9033 0.8110
Ge ×1 at 0.3589 0.3271 0.4110
Ge ×1 at 0.6358 0.9559 0.0850
Ge ×1 at 0.6418 0.6760 0.5866
Ge ×1 at 0.3692 0.0495 0.9112
N ×1 at 0.5060 0.4014 0.2911
N ×1 at 0.5125 0.9496 0.2097
N ×1 at 0.4766 0.5840 0.7022
N ×1 at 0.4607 0.0418 0.7815
N ×1 at 0.4686 0.6820 0.4545
N ×1 at 0.5491 0.2238 0.0426
N ×1 at 0.5488 0.3276 0.5402
N ×1 at 0.4787 0.8009 0.9512
N ×1 at 0.0665 0.0180 0.4072
N ×1 at 0.8932 0.8896 0.1414
N ×1 at 0.8957 0.0051 0.6356
N ×1 at 0.0865 0.0820 0.9049
Volume 208.1 Å³ per formula unit, formation energy 3.66 eV per formula unit